# Crystal structures (calculated, ±0.03 eV/atom)

Nb3Se10Cl3
Space group P2_1/m (No. 11), 64 atoms in the conventional cell
Cell: a = 7.229 Å, b = 18.921 Å, c = 11.731 Å, β = 96.41 °
Nb ×4 at 0.3560 0.1490 0.8455; neighbours 2 Cl at 2.50–2.55 Å, 6 Se at 2.57–2.72 Å
Nb ×4 at 0.7407 0.5002 0.2520; neighbours 8 Se at 2.62–2.68 Å
Nb ×4 at 0.8311 0.3512 0.3509; neighbours 2 Cl at 2.49–2.56 Å, 6 Se at 2.57–2.72 Å
Se ×4 at 0.4264 0.9265 0.2638; neighbours 1 Se at 2.35 Å, 2 Nb at 2.57–2.68 Å
Se ×4 at 0.0558 0.4624 0.3742; neighbours 1 Se at 2.31 Å, 2 Nb at 2.65 Å
Se ×4 at 0.0013 0.0881 0.1941; neighbours 1 Se at 2.31 Å, 2 Nb at 2.59–2.66 Å
Se ×4 at 0.5676 0.4302 0.4082; neighbours 1 Se at 2.34 Å, 2 Nb at 2.57–2.68 Å
Se ×2 at 0.8711 0.2500 0.1957; neighbours 1 Se at 2.32 Å, 2 Nb at 2.68 Å
Se ×4 at 0.9600 0.9144 0.1439; neighbours 1 Se at 2.31 Å, 2 Nb at 2.60–2.68 Å
Se ×2 at 0.7688 0.7500 0.0176; neighbours 1 Se at 2.31 Å, 2 Nb at 2.72 Å
Se ×2 at 0.9022 0.7500 0.2064; neighbours 1 Se at 2.31 Å, 2 Nb at 2.69 Å
Se ×4 at 0.7108 0.5353 0.0323; neighbours 1 Se at 2.31 Å, 2 Nb at 2.65 Å
Se ×2 at 0.0982 0.2500 0.3517; neighbours 1 Se at 2.32 Å, 2 Nb at 2.72 Å
Se ×4 at 0.5284 0.1122 0.2196; neighbours 1 Se at 2.34 Å, 2 Nb at 2.62 Å
Se ×4 at 0.6971 0.8851 0.3719; neighbours 1 Se at 2.35 Å, 2 Nb at 2.62 Å
Cl ×4 at 0.6363 0.1522 0.9903; neighbours 1 Nb at 2.50 Å
Cl ×4 at 0.9132 0.1521 0.5629; neighbours 1 Nb at 2.49 Å
Cl ×2 at 0.3753 0.7500 0.5926; neighbours 2 Nb at 2.56 Å
Cl ×2 at 0.4611 0.7500 0.2317; neighbours 2 Nb at 2.55 Å
Volume 398.6 Å³ per formula unit, formation energy -0.824 eV/atom

---

NbSeCl3
Space group P2/c (No. 13), 20 atoms in the conventional cell
Cell: a = 6.231 Å, b = 6.678 Å, c = 11.883 Å, β = 98.75 °
Nb ×4 at 0.0732 0.6437 0.1456; neighbours 5 Cl at 2.36–2.56 Å, 2 Se at 2.57–2.65 Å, 1 Nb at 2.77 Å
Se ×4 at 0.1722 0.9272 0.3010; neighbours 1 Se at 2.30 Å, 2 Nb at 2.57–2.65 Å
Cl ×4 at 0.6407 0.7926 0.4331; neighbours 1 Nb at 2.36 Å
Cl ×4 at 0.2497 0.5509 0.8055; neighbours 2 Nb at 2.42–2.54 Å
Cl ×4 at 0.1580 0.3205 0.0449; neighbours 2 Nb at 2.50–2.56 Å
Volume 122.2 Å³ per formula unit, formation energy -1.291 eV/atom

---

Nb3TeCl7
Space group P-3m1 (No. 164), 22 atoms in the conventional cell
Cell: a = 6.869 Å, c = 12.534 Å
Nb ×6 at 0.5264 0.4736 0.7596; neighbours 5 Cl at 2.41–2.67 Å, 1 Te at 2.70 Å, 2 Nb at 2.89 Å
Te ×2 at 0.6667 0.3333 0.5902; neighbours 3 Nb at 2.70 Å
Cl ×6 at 0.8347 0.1653 0.3424; neighbours 2 Nb at 2.51 Å
Cl ×6 at 0.1674 0.8326 0.1158; neighbours 2 Nb at 2.41 Å
Cl ×2 at 0.3333 0.6667 0.8677; neighbours 3 Nb at 2.67 Å
Volume 256.1 Å³ per formula unit, formation energy -1.429 eV/atom

---

NbTeCl9
Space group P-1 (No. 2), 22 atoms in the conventional cell
Cell: a = 6.301 Å, b = 9.100 Å, c = 11.066 Å, α = 73.87 °, β = 74.10 °, γ = 88.57 °
Nb ×2 at 0.5701 0.2529 0.3002; neighbours 6 Cl at 2.27–2.46 Å
Te ×2 at 0.8662 0.3294 0.8358; neighbours 4 Cl at 2.29–2.87 Å
Cl ×2 at 0.6888 0.1087 0.8368; neighbours 1 Te at 2.32 Å
Cl ×2 at 0.0928 0.3625 0.6279; neighbours 1 Te at 2.29 Å
Cl ×2 at 0.3432 0.7561 0.5111; neighbours 1 Nb at 2.28 Å
Cl ×2 at 0.5595 0.4917 0.6974; neighbours 1 Nb at 2.45 Å
Cl ×2 at 0.2651 0.9674 0.7212; neighbours 1 Nb at 2.28 Å
Cl ×2 at 0.0732 0.6104 0.8285; neighbours 1 Nb at 2.46 Å, 1 Te at 2.87 Å
Cl ×2 at 0.5050 0.7001 0.9094; neighbours 1 Nb at 2.41 Å
Cl ×2 at 0.7781 0.8552 0.6022; neighbours 1 Nb at 2.27 Å
Cl ×2 at 0.8864 0.8036 0.0616; neighbours 1 Te at 2.30 Å
Volume 292.6 Å³ per formula unit, formation energy -1.075 eV/atom

---

Tl2Nb3Cl9
Space group C2/m (No. 12), 56 atoms in the conventional cell
Cell: a = 10.561 Å, b = 15.662 Å, c = 9.454 Å, β = 116.95 °
Nb ×4 at 0.6058 0.0000 0.3615; neighbours 5 Cl at 2.45–2.55 Å
Nb ×8 at 0.3644 0.0928 0.3568; neighbours 5 Cl at 2.45–2.60 Å
Tl ×8 at 0.4009 0.3451 0.1711; neighbours 6 Cl at 3.03–3.42 Å
Cl ×4 at 0.5000 0.2190 0.5000; neighbours 2 Nb at 2.46 Å, 2 Tl at 3.42 Å
Cl ×8 at 0.6944 0.7105 0.1761; neighbours 1 Nb at 2.60 Å, 3 Tl at 3.05–3.20 Å
Cl ×8 at 0.2170 0.1104 0.4945; neighbours 2 Nb at 2.46 Å, 1 Tl at 3.42 Å
Cl ×4 at 0.7386 0.0000 0.1936; neighbours 1 Nb at 2.55 Å, 2 Tl at 3.03 Å
Cl ×4 at 0.8229 0.0000 0.8381; neighbours 2 Nb at 2.47 Å
Cl ×8 at 0.4650 0.1104 0.1709; neighbours 2 Nb at 2.45 Å
Volume 348.5 Å³ per formula unit, formation energy -1.392 eV/atom

---

TlNb3VCl11
Space group Pnma (No. 62), 64 atoms in the conventional cell
Cell: a = 12.600 Å, b = 6.772 Å, c = 17.031 Å
Nb ×8 at 0.7476 0.5428 0.0136; neighbours 6 Cl at 2.43–2.63 Å, 2 Nb at 2.80 Å
Nb ×4 at 0.3137 0.2500 0.8519; neighbours 6 Cl at 2.42–2.59 Å, 2 Nb at 2.80 Å
Tl ×4 at 0.0260 0.2500 0.2326; neighbours 7 Cl at 3.23–3.53 Å
V ×4 at 0.8225 0.2500 0.8374; neighbours 6 Cl at 2.45–2.47 Å
Cl ×4 at 0.3639 0.7500 0.4081; neighbours 3 Nb at 2.43 Å
Cl ×8 at 0.2444 0.0051 0.7531; neighbours 1 V at 2.47 Å, 1 Nb at 2.52 Å, 1 Tl at 3.39 Å
Cl ×8 at 0.5804 0.0001 0.0831; neighbours 2 Nb at 2.42 Å
Cl ×8 at 0.4013 0.5056 0.5788; neighbours 1 V at 2.45 Å, 1 Nb at 2.51 Å, 1 Tl at 3.23 Å
Cl ×4 at 0.9717 0.2500 0.7455; neighbours 1 V at 2.45 Å, 1 Nb at 2.59 Å, 2 Tl at 3.41 Å
Cl ×4 at 0.8290 0.7500 0.4295; neighbours 1 V at 2.47 Å, 2 Nb at 2.63 Å
Cl ×4 at 0.1718 0.7500 0.9142; neighbours 2 Nb at 2.54 Å, 1 Tl at 3.53 Å
Cl ×4 at 0.6558 0.7500 0.9187; neighbours 2 Nb at 2.43 Å
Volume 363.3 Å³ per formula unit, formation energy -1.489 eV/atom

---

Nd3Cl
Space group C2/m (No. 12), 16 atoms in the conventional cell
Cell: a = 6.040 Å, b = 11.613 Å, c = 6.728 Å, β = 97.82 °
Nd ×8; neighbours 2 Cl at 2.91–2.94 Å
Nd ×4; neighbours 2 Cl at 2.90 Å
Cl ×4; neighbours 6 Nd at 2.90–2.94 Å
Volume 116.9 Å³ per formula unit, formation energy -0.758 eV/atom

Nd14Cl33
Space group P-1 (No. 2), 94 atoms in the conventional cell
Cell: a = 11.023 Å, b = 11.036 Å, c = 21.289 Å, α = 100.11 °, β = 99.94 °, γ = 108.83 °
Nd ×2; neighbours 10 Cl at 3.06–3.37 Å
Nd ×2; neighbours 10 Cl at 3.05–3.32 Å
Nd ×2; neighbours 8 Cl at 2.77–2.88 Å
Nd ×2; neighbours 10 Cl at 3.05–3.43 Å
Nd ×2; neighbours 10 Cl at 3.03–3.41 Å
Nd ×2; neighbours 8 Cl at 2.77–2.90 Å
Nd ×2; neighbours 7 Cl at 2.89–3.01 Å
Nd ×2; neighbours 8 Cl at 2.79–2.89 Å
Nd ×2; neighbours 9 Cl at 2.78–3.03 Å
Nd ×2; neighbours 10 Cl at 3.03–3.51 Å
Nd ×2; neighbours 10 Cl at 3.05–3.53 Å
Nd ×2; neighbours 9 Cl at 2.77–3.04 Å
Nd ×2; neighbours 9 Cl at 2.78–3.63 Å
Nd ×2; neighbours 7 Cl at 2.89–3.04 Å
Cl ×2; neighbours 4 Nd at 2.93–3.17 Å
Cl ×2; neighbours 3 Nd at 2.77–3.07 Å
Cl ×2; neighbours 4 Nd at 2.85–3.11 Å
Cl ×2; neighbours 4 Nd at 2.85–3.12 Å
Cl ×2; neighbours 4 Nd at 2.89–3.16 Å
Cl ×2; neighbours 4 Nd at 2.83–3.21 Å
Cl ×2; neighbours 4 Nd at 2.81–3.51 Å
Cl ×2; neighbours 4 Nd at 2.89–3.07 Å
Cl ×2; neighbours 4 Nd at 2.82–3.12 Å
Cl ×2; neighbours 4 Nd at 2.85–3.13 Å
Cl ×2; neighbours 3 Nd at 2.77–3.17 Å
Cl ×2; neighbours 3 Nd at 2.78–3.11 Å
Cl ×2; neighbours 4 Nd at 2.83–3.53 Å
Cl ×2; neighbours 4 Nd at 2.86–3.13 Å
Cl ×2; neighbours 4 Nd at 2.98–3.06 Å
Cl ×2; neighbours 4 Nd at 2.83–3.38 Å
Cl ×2; neighbours 4 Nd at 2.85–3.22 Å
Cl ×2; neighbours 4 Nd at 2.80–3.41 Å
Cl ×2; neighbours 4 Nd at 2.83–3.37 Å
Cl ×2; neighbours 4 Nd at 3.03–3.07 Å
Cl ×2; neighbours 4 Nd at 2.90–3.13 Å
Cl ×2; neighbours 3 Nd at 2.79–3.19 Å
Cl ×2; neighbours 4 Nd at 2.96–3.15 Å
Cl ×2; neighbours 4 Nd at 2.88–3.16 Å
Cl ×2; neighbours 4 Nd at 2.82–3.43 Å
Cl ×2; neighbours 4 Nd at 2.89–3.10 Å
Cl ×2; neighbours 4 Nd at 2.85–3.06 Å
Cl ×2; neighbours 4 Nd at 2.89–3.08 Å
Cl ×2; neighbours 4 Nd at 2.88–3.15 Å
Cl ×2; neighbours 3 Nd at 2.78–3.07 Å
Cl ×2; neighbours 4 Nd at 2.89–3.11 Å
Cl ×2; neighbours 3 Nd at 2.77–3.13 Å
Cl ×2; neighbours 3 Nd at 2.96–3.63 Å
Volume 1169.5 Å³ per formula unit, formation energy -2.551 eV/atom

NdCl3
Space group P6_3/m (No. 176), 8 atoms in the conventional cell
Cell: a = 7.341 Å, c = 4.220 Å
Nd ×2; neighbours 9 Cl at 2.87–2.90 Å
Cl ×6; neighbours 3 Nd at 2.87–2.90 Å
Volume 98.5 Å³ per formula unit, formation energy -2.689 eV/atom